# Crystal structure (calculated, ±0.03 eV/atom)

CuCl2
Space group C2/m (No. 12), 6 atoms in the conventional cell
Cell: a = 6.798 Å, b = 3.292 Å, c = 6.520 Å, β = 119.03 °
Cu ×2 at 0.5000 0.5000 0.5000; neighbours 6 Cl at 2.28–2.92 Å
Cl ×4 at 0.2291 0.5000 0.7371; neighbours 3 Cu at 2.28–2.92 Å
Volume 63.8 Å³ per formula unit, formation energy -0.754 eV/atom